## K3Nb4Mo4P12O48 polymorphs (calculated, ±7 meV/atom)

1) P1, 1006.2 Å³ per formula unit, energy above the lowest 0 meV/atom
   K: 9 to 10 O at 2.73–3.54 Å
   Nb: 6 O at 1.80–2.11 Å
   Mo: 6 O at 1.85–2.11 Å
   P: 4 O at 1.49–1.61 Å
   O: 0 to 2 P at 1.49–1.61 Å, 0 to 2 Nb at 1.80–2.11 Å, 0 to 2 Mo at 1.85–2.11 Å, 0 to 2 K at 2.73–3.54 Å
2) P1, 1054.4 Å³ per formula unit, energy above the lowest 500 meV/atom
   K: 7 to 8 O at 2.60–3.33 Å
   Nb: 6 to 7 O at 1.77–2.86 Å
   Mo: 6 O at 1.71–2.21 Å
   P: 2 to 4 O at 1.49–1.89 Å, 0 to 1 P at 2.08–2.20 Å
   O: 0 to 2 P at 1.49–1.89 Å, 0 to 2 Nb at 1.77–2.86 Å, 0 to 1 K at 2.60–3.33 Å, 0 to 2 Mo at 1.71–2.21 Å, 0 to 1 O at 1.27–1.48 Å


## K3Nd polymorphs

A) Immm, 264.7 Å³ per formula unit, energy above the lowest 186 meV/atom
   K: 8 K at 4.47–4.61 Å, 4 Nd at 4.56–4.61 Å
   K: 4 Nd at 4.47 Å, 8 K at 4.55–4.61 Å
   Nd: 12 K at 4.47–4.61 Å

B) P2_1/m, 222.9 Å³ per formula unit, energy above the lowest 0 meV/atom
   K: 9 K at 3.96–5.00 Å, 3 Nd at 4.42–4.61 Å
   K: 9 K at 3.96–4.69 Å, 3 Nd at 4.07–4.24 Å
   K: 10 K at 3.96–5.00 Å, 2 Nd at 4.47 Å
   Nd: 4 Nd at 3.48–3.96 Å, 8 K at 4.07–4.61 Å


## K3NpH6O8 polymorphs (±3 kcal/mol)

a) P2_1/c, 216.0 Å³ per formula unit, energy above the lowest 0.0 kcal/mol; a = 7.777 Å, b = 8.321 Å, c = 7.667 Å, β = 119.4 °
   K: 8 to 9 O at 2.69–3.18 Å
   Np: 6 O at 1.88–2.37 Å
   H: 1 O at 0.97–0.99 Å
   O: 0 to 1 Np at 1.88–2.37 Å, 2 to 5 K at 2.69–3.18 Å, 0 to 2 H at 0.97–0.99 Å

b) P2_1/c, 216.5 Å³ per formula unit, energy above the lowest 7.1 kcal/mol; a = 7.501 Å, b = 8.263 Å, c = 7.841 Å, β = 117.0 °
   K: 8 to 10 O at 2.67–3.53 Å
   Np: 6 O at 1.86–2.27 Å
   H: 1 O at 0.97 Å
   O: 0 to 2 H at 0.97 Å, 0 to 1 Np at 1.86–2.27 Å, 3 to 5 K at 2.67–3.53 Å